# Relaxed crystal structures (calculated, machine-learned potential, ±0.05 eV per atom)

### KInGe4O12
Space group P1 (No. 1), 18 atoms in the conventional cell
Cell: a = 5.367 Å, b = 5.422 Å, c = 8.007 Å, α = 85.62 °, β = 83.26 °, γ = 71.92 °
K ×1 at 0.1048 0.8887 0.9913; neighbours 10 O at 2.41–3.37 Å
In ×1 at 0.4295 0.5799 0.4969; neighbours 6 O at 2.14–2.39 Å
Ge ×1 at 0.4992 0.0488 0.2437; neighbours 6 O at 1.81–1.95 Å
Ge ×1 at 0.5718 0.0948 0.8038; neighbours 4 O at 1.73–1.78 Å
Ge ×1 at 0.9852 0.4507 0.7538; neighbours 6 O at 1.82–1.98 Å
Ge ×1 at 0.8927 0.4363 0.1926; neighbours 4 O at 1.72–1.78 Å
O ×1 at 0.8053 0.7673 0.2300; neighbours 2 Ge at 1.75–1.86 Å, 1 K at 2.53 Å
O ×1 at 0.1653 0.2572 0.2948; neighbours 2 Ge at 1.74–1.82 Å, 1 K at 3.37 Å
O ×1 at 0.2663 0.1463 0.7251; neighbours 2 Ge at 1.76–1.87 Å, 1 K at 2.67 Å
O ×1 at 0.7992 0.7937 0.7706; neighbours 2 Ge at 1.73–1.82 Å, 1 K at 2.72 Å
O ×1 at 0.6394 0.3177 0.2993; neighbours 2 Ge at 1.78–1.94 Å, 1 In at 2.17 Å
O ×1 at 0.3330 0.7820 0.2485; neighbours 1 Ge at 1.92 Å, 1 In at 2.23 Å, 1 K at 2.46 Å
O ×1 at 0.2688 0.6131 0.7549; neighbours 1 Ge at 1.98 Å, 1 In at 2.14 Å, 1 K at 2.41 Å
O ×1 at 0.7122 0.3284 0.6973; neighbours 2 Ge at 1.78–1.90 Å, 1 In at 2.39 Å
O ×1 at 0.5185 0.1338 0.0202; neighbours 2 Ge at 1.74–1.81 Å, 2 K at 2.96–3.00 Å
O ×1 at 0.5453 0.9297 0.4769; neighbours 1 Ge at 1.95 Å, 1 In at 2.16 Å
O ×1 at 0.9372 0.3842 0.9806; neighbours 2 Ge at 1.72–1.83 Å, 2 K at 2.55–3.14 Å
O ×1 at 0.0305 0.5433 0.5198; neighbours 1 Ge at 1.91 Å, 1 In at 2.20 Å
Volume 219.7 Å³ per formula unit, formation energy -23.49 eV per formula unit

### K9In9GeSb22
Space group P1 (No. 1), 41 atoms in the conventional cell
Cell: a = 11.198 Å, b = 11.566 Å, c = 13.025 Å, α = 112.56 °, β = 113.41 °, γ = 91.24 °
K ×1 at 0.1297 0.1526 0.6126; neighbours 8 Sb at 3.44–4.07 Å, 4 K at 3.71–5.00 Å, 1 In at 4.31 Å
K ×1 at 0.8734 0.8560 0.3888; neighbours 8 Sb at 3.43–4.02 Å, 4 K at 3.71–4.98 Å, 2 In at 3.91–4.30 Å
K ×1 at 0.4372 0.4939 0.6382; neighbours 5 Sb at 3.46–3.64 Å, 4 K at 4.32–5.00 Å
K ×1 at 0.5502 0.4997 0.3591; neighbours 5 Sb at 3.46–3.67 Å, 3 K at 4.32–4.80 Å
K ×1 at 0.5390 0.4987 0.0036; neighbours 6 Sb at 3.48–3.96 Å, 4 K at 4.41–4.98 Å
K ×1 at 0.8720 0.8345 0.7406; neighbours 7 Sb at 3.47–3.69 Å, 3 In at 3.88–4.09 Å, 4 K at 4.09–4.80 Å
K ×1 at 0.1250 0.1715 0.2627; neighbours 7 Sb at 3.45–3.72 Å, 4 K at 4.08–4.68 Å, 2 In at 4.08–4.11 Å
K ×1 at 0.1236 0.1856 0.9410; neighbours 6 Sb at 3.51–3.80 Å, 2 In at 3.90–4.14 Å, 3 K at 4.09–4.25 Å
K ×1 at 0.8780 0.8201 0.0597; neighbours 6 Sb at 3.50–3.77 Å, 2 In at 3.89–4.09 Å, 4 K at 4.08–4.89 Å
In ×1 at 0.2383 0.7412 0.8325; neighbours 4 Sb at 2.81–2.88 Å, 1 K at 4.09 Å
In ×1 at 0.7578 0.2607 0.1678; neighbours 4 Sb at 2.81–2.89 Å, 1 K at 4.08 Å
In ×1 at 0.2518 0.7444 0.4729; neighbours 4 Sb at 2.82–2.88 Å, 1 K at 4.30 Å
In ×1 at 0.7481 0.2603 0.5329; neighbours 4 Sb at 2.83–2.88 Å, 1 K at 4.31 Å
In ×1 at 0.7534 0.2196 0.8272; neighbours 4 Sb at 2.82–2.86 Å, 1 K at 3.90 Å
In ×1 at 0.2456 0.7807 0.1704; neighbours 4 Sb at 2.81–2.85 Å, 1 K at 3.89 Å
In ×1 at 0.5748 0.9284 0.8361; neighbours 4 Sb at 2.81 Å, 2 K at 4.03–4.09 Å
In ×1 at 0.4266 0.0699 0.1643; neighbours 4 Sb at 2.82–2.86 Å, 2 K at 4.11–4.14 Å
In ×1 at 0.5934 0.9155 0.4996; neighbours 1 Ge at 2.62 Å, 3 Sb at 2.81–2.83 Å, 2 K at 3.88–3.91 Å
Ge ×1 at 0.4217 0.0659 0.4966; neighbours 1 In at 2.62 Å, 3 Sb at 2.66–2.69 Å
Sb ×1 at 0.5157 0.7513 0.9185; neighbours 1 Sb at 2.80 Å, 2 In at 2.83 Å, 3 K at 3.46–3.64 Å
Sb ×1 at 0.4795 0.2482 0.0771; neighbours 1 Sb at 2.83 Å, 2 In at 2.84–2.86 Å, 3 K at 3.46–3.58 Å
Sb ×1 at 0.3821 0.0814 0.8232; neighbours 1 In at 2.81 Å, 2 Sb at 2.83–2.87 Å, 2 K at 3.44–3.80 Å
Sb ×1 at 0.6159 0.9126 0.1716; neighbours 2 Sb at 2.80–2.84 Å, 1 In at 2.82 Å, 2 K at 3.43–3.77 Å
Sb ×1 at 0.1197 0.8085 0.6290; neighbours 2 In at 2.86 Å, 1 Sb at 2.86 Å, 3 K at 3.50–4.07 Å
Sb ×1 at 0.8740 0.1955 0.3720; neighbours 2 In at 2.85 Å, 1 Sb at 2.86 Å, 3 K at 3.52–4.02 Å
Sb ×1 at 0.5146 0.7504 0.2481; neighbours 2 In at 2.83–2.85 Å, 1 Sb at 2.84 Å, 3 K at 3.51–3.67 Å
Sb ×1 at 0.4777 0.2312 0.7292; neighbours 1 Ge at 2.69 Å, 1 In at 2.86 Å, 1 Sb at 2.87 Å, 3 K at 3.51–3.64 Å
Sb ×1 at 0.0805 0.4197 0.5212; neighbours 3 Sb at 2.78–2.86 Å, 3 K at 3.61–3.72 Å
Sb ×1 at 0.9103 0.5859 0.4811; neighbours 3 Sb at 2.78–2.86 Å, 3 K at 3.65–3.73 Å
Sb ×1 at 0.1259 0.4836 0.7696; neighbours 2 Sb at 2.83–2.85 Å, 1 In at 2.88 Å, 1 K at 3.59 Å
Sb ×1 at 0.8724 0.5199 0.2352; neighbours 2 Sb at 2.82–2.84 Å, 1 In at 2.89 Å, 2 K at 3.62–3.68 Å
Sb ×1 at 0.5270 0.7562 0.5946; neighbours 3 In at 2.81 Å, 3 K at 3.46–3.49 Å
Sb ×1 at 0.4679 0.2297 0.4105; neighbours 1 Ge at 2.68 Å, 2 In at 2.84–2.85 Å, 3 K at 3.45–3.61 Å
Sb ×1 at 0.8374 0.0916 0.6435; neighbours 3 In at 2.81–2.83 Å, 4 K at 3.54–3.64 Å
Sb ×1 at 0.1786 0.9203 0.3658; neighbours 1 Ge at 2.66 Å, 2 In at 2.84 Å, 4 K at 3.56–3.77 Å
Sb ×1 at 0.8631 0.5154 0.7276; neighbours 2 Sb at 2.83–2.87 Å, 1 In at 2.88 Å, 1 K at 3.63 Å
Sb ×1 at 0.1344 0.4912 0.2757; neighbours 2 Sb at 2.82–2.87 Å, 1 In at 2.88 Å, 1 K at 3.63 Å
Sb ×1 at 0.8259 0.0961 0.9855; neighbours 3 In at 2.81–2.82 Å, 4 K at 3.59–3.79 Å
Sb ×1 at 0.1725 0.9083 0.0159; neighbours 3 In at 2.81 Å, 4 K at 3.58–3.75 Å
Sb ×1 at 0.8535 0.4881 0.9343; neighbours 2 Sb at 2.83–2.87 Å, 1 In at 2.85 Å, 2 K at 3.50–3.96 Å
Sb ×1 at 0.1316 0.5158 0.0637; neighbours 2 Sb at 2.83–2.87 Å, 1 In at 2.85 Å, 1 K at 3.51 Å
Volume 1399.2 Å³ per formula unit, formation energy -13.52 eV per formula unit

### La3InGe
Space group Fmm2 (No. 42), 160 atoms in the conventional cell
Cell: a = 17.318 Å, b = 17.509 Å, c = 16.066 Å
La ×4 at 0.5000 0.0000 0.1416; neighbours 2 Ge at 3.11 Å, 4 In at 3.19–3.94 Å, 8 La at 3.47–4.74 Å
La ×4 at 0.5000 0.5000 0.1342; neighbours 2 Ge at 3.04 Å, 2 In at 3.21 Å, 8 La at 3.41–4.45 Å
La ×4 at 0.5000 0.0000 0.8467; neighbours 4 Ge at 3.18–3.21 Å, 12 La at 3.41–5.01 Å, 2 In at 3.79 Å
La ×4 at 0.5000 0.0000 0.3574; neighbours 2 Ge at 3.12 Å, 4 In at 3.21–3.91 Å, 8 La at 3.47–4.45 Å
La ×16 at 0.6837 0.6175 0.6335; neighbours 2 Ge at 3.19–3.21 Å, 4 In at 3.33–3.51 Å, 9 La at 3.69–4.40 Å
La ×16 at 0.1139 0.6829 0.6405; neighbours 3 Ge at 3.16–3.28 Å, 3 In at 3.35–3.51 Å, 10 La at 3.69–5.01 Å
La ×16 at 0.3207 0.8809 0.8643; neighbours 3 Ge at 3.16–3.42 Å, 3 In at 3.32–3.43 Å, 9 La at 3.60–4.40 Å
La ×16 at 0.8828 0.8153 0.8657; neighbours 3 Ge at 3.15–3.29 Å, 3 In at 3.31–3.57 Å, 10 La at 3.60–5.14 Å
La ×8 at 0.5000 0.8309 0.9978; neighbours 4 Ge at 3.12–3.67 Å, 1 In at 3.31 Å, 10 La at 3.76–3.98 Å
La ×8 at 0.8262 0.0000 0.9991; neighbours 2 In at 3.25–3.28 Å, 3 Ge at 3.59–3.69 Å, 10 La at 3.71–4.06 Å
In ×8 at 0.7500 0.7500 0.5012; neighbours 8 La at 3.35–3.46 Å
In ×8 at 0.3234 0.0000 0.2966; neighbours 1 In at 2.99 Å, 9 La at 3.21–3.94 Å
In ×8 at 0.5000 0.6734 0.7036; neighbours 1 Ge at 3.05 Å, 9 La at 3.19–3.91 Å
In ×8 at 0.6737 0.5000 0.2035; neighbours 1 In at 2.99 Å, 9 La at 3.21–3.79 Å
Ge ×8 at 0.5000 0.8785 0.4992; neighbours 9 La at 3.04–3.69 Å
Ge ×8 at 0.3809 0.5000 0.4970; neighbours 9 La at 3.11–3.61 Å
Ge ×8 at 0.7500 0.7500 0.7497; neighbours 8 La at 3.16–3.19 Å
Ge ×8 at 0.5000 0.8211 0.8038; neighbours 1 In at 3.05 Å, 8 La at 3.12–3.42 Å
Volume 152.2 Å³ per formula unit, formation energy -3.46 eV per formula unit